## Crystal structures (calculated, machine-learned potential, ±1.2 kcal/mol per atom)

### Mn4H12GeP4O22
Space group P2_1/c (No. 14), 86 atoms in the conventional cell
Cell: a = 6.521 Å, b = 16.449 Å, c = 9.254 Å, β = 125.01 °
Mn ×4 at 0.0793 0.3623 0.2498; neighbours 6 O at 2.13–2.20 Å
Mn ×4 at 0.6094 0.2292 0.0208; neighbours 6 O at 2.11–2.24 Å
Ge ×2 at 0.0000 0.5000 0.5000; neighbours 6 O at 1.84–1.89 Å
P ×4 at 0.5641 0.3915 0.2165; neighbours 4 O at 1.52–1.58 Å
P ×4 at 0.1772 0.3124 0.6226; neighbours 4 O at 1.53–1.56 Å
H ×4 at 0.9079 0.1823 0.3597; neighbours 1 O at 0.97 Å
H ×4 at 0.9144 0.1157 0.2407; neighbours 1 O at 0.97 Å
H ×4 at 0.7925 0.4921 0.0224; neighbours 1 O at 0.97 Å
H ×4 at 0.7606 0.4174 0.9054; neighbours 1 O at 0.97 Å
H ×4 at 0.3465 0.4693 0.5005; neighbours 1 O at 0.96 Å
H ×4 at 0.3588 0.3790 0.9338; neighbours 1 O at 1.00 Å
O ×4 at 0.8039 0.1493 0.2542; neighbours 2 H at 0.97 Å, 1 Mn at 2.20 Å
O ×4 at 0.8513 0.4376 0.0251; neighbours 2 H at 0.97 Å, 1 Mn at 2.13 Å
O ×4 at 0.4581 0.3654 0.3187; neighbours 1 P at 1.52 Å, 2 Mn at 2.17–2.18 Å
O ×4 at 0.7273 0.3270 0.2131; neighbours 1 P at 1.52 Å, 2 Mn at 2.19 Å
O ×4 at 0.3945 0.3147 0.8175; neighbours 1 P at 1.53 Å, 1 Mn at 2.11 Å
O ×4 at 0.2686 0.3027 0.5041; neighbours 1 P at 1.53 Å, 2 Mn at 2.17–2.20 Å
O ×4 at 0.9899 0.2565 0.0837; neighbours 1 P at 1.55 Å, 2 Mn at 2.17–2.24 Å
O ×4 at 0.1727 0.4741 0.4035; neighbours 1 H at 0.96 Å, 1 Ge at 1.84 Å, 1 Mn at 2.19 Å
O ×4 at 0.3360 0.4077 0.0194; neighbours 1 H at 1.00 Å, 1 P at 1.58 Å
O ×4 at 0.6980 0.4739 0.2831; neighbours 1 P at 1.54 Å, 1 Ge at 1.89 Å
O ×4 at 0.0268 0.3926 0.5821; neighbours 1 P at 1.56 Å, 1 Ge at 1.89 Å
Volume 406.5 Å³ per formula unit, formation energy −1884 kcal/mol

---

### Ta11O2
Space group P1 (No. 1), 26 atoms in the conventional cell
Cell: a = 7.429 Å, b = 7.461 Å, c = 9.249 Å, α = 109.76 °, β = 107.50 °, γ = 101.87 °
Ta ×1 at 0.2702 0.6278 0.6464; neighbours 1 O at 2.02 Å, 10 Ta at 2.71–3.33 Å
Ta ×1 at 0.4380 0.6351 0.4140; neighbours 14 Ta at 2.80–4.24 Å
Ta ×1 at 0.9388 0.8008 0.6036; neighbours 1 O at 2.29 Å, 13 Ta at 2.77–3.44 Å
Ta ×1 at 0.4427 0.3125 0.1098; neighbours 12 Ta at 2.69–3.45 Å
Ta ×1 at 0.7147 0.7298 0.2769; neighbours 13 Ta at 2.75–3.38 Å
Ta ×1 at 0.2047 0.2156 0.7610; neighbours 1 O at 2.24 Å, 10 Ta at 2.73–3.27 Å
Ta ×1 at 0.6979 0.0526 0.0982; neighbours 1 O at 2.31 Å, 13 Ta at 2.88–3.35 Å
Ta ×1 at 0.9473 0.1548 0.4449; neighbours 1 O at 2.28 Å, 14 Ta at 2.79–3.47 Å
Ta ×1 at 0.4497 0.3439 0.6015; neighbours 1 O at 2.13 Å, 13 Ta at 2.63–3.42 Å
Ta ×1 at 0.9603 0.4792 0.2774; neighbours 2 O at 2.30 Å, 13 Ta at 2.87–3.45 Å
Ta ×1 at 0.6544 0.3529 0.9177; neighbours 2 O at 2.05–2.12 Å, 11 Ta at 2.75–3.38 Å
Ta ×1 at 0.9687 0.7698 0.1182; neighbours 2 O at 2.00–2.03 Å, 14 Ta at 2.75–4.05 Å
Ta ×1 at 0.4466 0.9625 0.2661; neighbours 13 Ta at 2.79–3.42 Å
Ta ×1 at 0.9854 0.2052 0.9497; neighbours 2 O at 2.01–2.03 Å, 15 Ta at 2.73–4.20 Å
Ta ×1 at 0.2032 0.9045 0.9396; neighbours 1 O at 2.32 Å, 12 Ta at 2.79–3.30 Å
Ta ×1 at 0.6849 0.0558 0.6142; neighbours 1 O at 2.20 Å, 11 Ta at 2.88–3.35 Å
Ta ×1 at 0.4458 0.6360 0.9573; neighbours 14 Ta at 2.75–4.24 Å
Ta ×1 at 0.9551 0.4806 0.7779; neighbours 2 O at 2.31 Å, 13 Ta at 2.90–3.38 Å
Ta ×1 at 0.2120 0.9119 0.4618; neighbours 1 O at 2.11 Å, 12 Ta at 2.82–3.31 Å
Ta ×1 at 0.7096 0.7447 0.7828; neighbours 1 O at 2.22 Å, 11 Ta at 2.77–3.29 Å
Ta ×1 at 0.1942 0.2108 0.2712; neighbours 1 O at 2.24 Å, 12 Ta at 2.76–3.31 Å
Ta ×1 at 0.6628 0.3781 0.4251; neighbours 1 O at 2.04 Å, 11 Ta at 2.63–3.35 Å
O ×1 at 0.9525 0.9778 0.0240; neighbours 6 Ta at 2.03–2.32 Å
O ×1 at 0.4465 0.1196 0.6952; neighbours 5 Ta at 2.05–2.24 Å
O ×1 at 0.9720 0.4861 0.0334; neighbours 5 Ta at 2.00–2.31 Å
O ×1 at 0.9695 0.4868 0.5315; neighbours 6 Ta at 2.02–2.33 Å
Volume 216.2 Å³ per formula unit, formation energy −139 kcal/mol

---

### Ca16Zr9Ta7N7O41
Space group P1 (No. 1), 80 atoms in the conventional cell
Cell: a = 5.545 Å, b = 5.685 Å, c = 31.902 Å, α = 90.02 °, β = 90.02 °, γ = 90.10 °
Ca: neighbours 6 to 8 O at 2.28–2.97 Å, 0 to 2 N at 2.36–3.18 Å
Zr: neighbours 4 to 6 O at 2.05–2.18 Å, 0 to 2 N at 1.98–2.15 Å
Ta: neighbours 0 to 1 N at 1.87–2.02 Å, 5 to 6 O at 1.97–2.29 Å
N: neighbours 0 to 2 Ta at 1.87–2.02 Å, 2 to 4 Ca at 2.36–3.18 Å, 0 to 2 Zr at 1.98–2.15 Å
O: neighbours 0 to 2 Zr at 2.05–2.18 Å, 2 to 3 Ca at 2.28–2.97 Å, 0 to 2 Ta at 1.97–2.29 Å
Volume 1005.7 Å³ per formula unit, formation energy −5821 kcal/mol

---

### P2O5
Space group P1 (No. 1), 105 atoms in the conventional cell
Cell: a = 11.075 Å, b = 11.598 Å, c = 11.913 Å, α = 98.51 °, β = 90.78 °, γ = 93.73 °
P: neighbours 3 to 4 O at 1.43–1.78 Å, 0 to 1 P at 2.33–2.39 Å
O: neighbours 0 to 2 P at 1.43–1.78 Å, 0 to 1 O at 1.21 Å
Volume 100.6 Å³ per formula unit, formation energy −326 kcal/mol

* * *

## Crystal structure (±0.03 eV per atom)

RbSmO2
Space group R-3m (No. 166), 12 atoms in the conventional cell
Cell: a = 3.569 Å, c = 19.387 Å
Rb ×3 at 0.0000 0.0000 0.0000; neighbours 6 O at 2.93 Å
Sm ×3 at 0.6667 0.3333 0.8333; neighbours 6 O at 2.36 Å
O ×6 at 0.3333 0.6667 0.8929; neighbours 3 Sm at 2.36 Å, 3 Rb at 2.93 Å
Volume 71.3 Å³ per formula unit, formation energy -11.71 eV per formula unit
Same arrangement of atoms: KEuO2, RbLuSe2, CsSmS2, LaTmO2